YHoC4 polymorphs (calculated, ±7 meV/atom)

A) P4/mmm, 81.2 Å³ per formula unit, energy above the lowest 2 meV/atom; a = 3.631 Å, c = 6.155 Å
   Y (0.000, 0.000, 0.000): 10 C at 2.43–2.65 Å, 4 Y at 3.63 Å, 8 Ho at 4.01 Å
   Ho (0.500, 0.500, 0.500): 10 C at 2.43–2.65 Å, 4 Ho at 3.63 Å, 8 Y at 4.01 Å
   C (0.000, 0.000, 0.605): 1 C at 1.30 Å, 1 Y at 2.43 Å, 4 Ho at 2.65 Å
   C (0.500, 0.500, 0.105): 1 C at 1.30 Å, 1 Ho at 2.43 Å, 4 Y at 2.65 Å
B) Cmmm, 81.2 Å³ per formula unit, energy above the lowest 0 meV/atom; a = 5.140 Å, b = 6.156 Å, c = 5.135 Å
   Y (0.000, 0.500, 0.500): 10 C at 2.43–2.65 Å, 8 Ho at 3.63–4.01 Å, 4 Y at 4.01 Å
   Ho (0.000, 0.000, 0.000): 10 C at 2.43–2.65 Å, 8 Y at 3.63–4.01 Å, 4 Ho at 4.01 Å
   C (0.000, 0.895, 0.500): 1 C at 1.29 Å, 3 Y at 2.43–2.65 Å, 2 Ho at 2.65 Å
   C (0.000, 0.395, 0.000): 1 C at 1.30 Å, 3 Ho at 2.43–2.65 Å, 2 Y at 2.65 Å

---

Relaxed crystal structures (±5 kJ/mol per atom)

### YHoC4
Space group Cmmm (No. 65), 12 atoms in the conventional cell
Cell: a = 5.140 Å, b = 6.156 Å, c = 5.135 Å
Y ×2 at 0.0000 0.5000 0.5000; neighbours 10 C at 2.43–2.65 Å, 8 Ho at 3.63–4.01 Å, 4 Y at 4.01 Å
Ho ×2 at 0.0000 0.0000 0.0000; neighbours 10 C at 2.43–2.65 Å, 8 Y at 3.63–4.01 Å, 4 Ho at 4.01 Å
C ×4 at 0.0000 0.8948 0.5000; neighbours 1 C at 1.29 Å, 3 Y at 2.43–2.65 Å, 2 Ho at 2.65 Å
C ×4 at 0.0000 0.3947 0.0000; neighbours 1 C at 1.30 Å, 3 Ho at 2.43–2.65 Å, 2 Y at 2.65 Å
Volume 81.2 Å³ per formula unit, formation energy -210 kJ/mol

---

### Sr2PbFeBiO6
Space group Cm (No. 8), 22 atoms in the conventional cell
Cell: a = 23.022 Å, b = 3.732 Å, c = 3.876 Å, β = 96.09 °
Sr ×2 at 0.5809 0.5000 0.0499; neighbours 9 O at 2.51–2.73 Å
Sr ×2 at 0.9239 0.0000 0.9546; neighbours 9 O at 2.56–2.78 Å
Fe ×2 at 0.5083 0.0000 0.5058; neighbours 5 O at 1.88–1.99 Å
Bi ×2 at 0.8049 0.5000 0.3240; neighbours 4 O at 2.06–2.84 Å
Pb ×2 at 0.6937 0.0000 0.6579; neighbours 4 O at 2.26–2.92 Å
O ×2 at 0.6886 0.5000 0.9965; neighbours 2 Pb at 2.29 Å, 1 Sr at 2.51 Å, 1 Bi at 2.84 Å
O ×2 at 0.8120 0.0000 0.0141; neighbours 2 Bi at 2.24 Å, 1 Sr at 2.61 Å, 1 Pb at 2.92 Å
O ×2 at 0.5952 0.0000 0.5582; neighbours 1 Fe at 1.99 Å, 1 Pb at 2.26 Å, 4 Sr at 2.71 Å
O ×2 at 0.8945 0.5000 0.4390; neighbours 1 Bi at 2.06 Å, 4 Sr at 2.77–2.78 Å
O ×2 at 0.9974 0.0000 0.4993; neighbours 2 Fe at 1.88 Å, 4 Sr at 2.56–2.73 Å
O ×2 at 0.5003 0.0000 0.0008; neighbours 2 Fe at 1.95 Å, 4 Sr at 2.56–2.63 Å
Volume 165.6 Å³ per formula unit, formation energy -2158 kJ/mol

---

Relaxed crystal structure (±0.03 eV/atom)

ZnCo2HoO6
Space group Pmn2_1 (No. 31), 20 atoms in the conventional cell
Cell: a = 7.275 Å, b = 5.229 Å, c = 5.020 Å
Ho ×2 at 0.5000 0.6809 0.0161; neighbours 10 O at 2.19–3.19 Å
Zn ×2 at 0.5000 0.1969 0.4819; neighbours 6 O at 2.02–2.33 Å
Co ×4 at 0.7504 0.2405 0.9981; neighbours 6 O at 1.85–1.95 Å
O ×2 at 0.0000 0.1945 0.0995; neighbours 2 Co at 1.90 Å, 1 Zn at 2.13 Å, 2 Ho at 2.19–3.00 Å
O ×4 at 0.6893 0.9577 0.2019; neighbours 2 Co at 1.85 Å, 1 Ho at 2.20 Å, 1 Zn at 2.33 Å
O ×4 at 0.6951 0.4409 0.3138; neighbours 2 Co at 1.94 Å, 1 Zn at 2.09 Å, 2 Ho at 2.41–2.52 Å
O ×2 at 0.0000 0.7246 0.3758; neighbours 2 Co at 1.93 Å, 1 Zn at 2.02 Å, 2 Ho at 2.23–3.19 Å
Volume 95.5 Å³ per formula unit, formation energy -1.903 eV/atom

---

Relaxed crystal structure (±3 kJ/mol per atom)

### ZnHoMn2O6
Space group Pc (No. 7), 20 atoms in the conventional cell
Cell: a = 5.045 Å, b = 5.255 Å, c = 9.142 Å, β = 122.79 °
Ho ×2 at 0.0221 0.8113 0.0022; neighbours 9 O at 2.21–3.00 Å
Mn ×2 at 0.2509 0.2593 0.2491; neighbours 6 O at 1.88–2.16 Å
Mn ×2 at 0.7498 0.2552 0.7501; neighbours 6 O at 1.87–1.98 Å
Zn ×2 at 0.4770 0.2977 0.9908; neighbours 5 O at 2.00–2.33 Å
O ×2 at 0.6167 0.3065 0.5165; neighbours 2 Mn at 1.88–2.14 Å, 1 Zn at 2.17 Å, 2 Ho at 2.21–3.00 Å
O ×2 at 0.3951 0.5548 0.1983; neighbours 2 Mn at 1.87 Å, 1 Ho at 2.22 Å
O ×2 at 0.0203 0.5360 0.8184; neighbours 2 Mn at 1.87–1.93 Å, 1 Ho at 2.21 Å, 1 Zn at 2.33 Å
O ×2 at 0.4981 0.0606 0.1841; neighbours 2 Mn at 1.95–1.98 Å, 1 Zn at 2.12 Å, 2 Ho at 2.43–2.75 Å
O ×2 at 0.1134 0.0514 0.8059; neighbours 2 Mn at 1.94 Å, 1 Zn at 2.13 Å, 2 Ho at 2.43–2.66 Å
O ×2 at 0.8566 0.7876 0.4845; neighbours 2 Mn at 1.92–2.16 Å, 1 Zn at 2.00 Å, 1 Ho at 2.24 Å
Volume 101.9 Å³ per formula unit, formation energy −2321 kJ/mol

---

Isostructural Ho2TZn, T = Os, Ir, Au and Hg, Fm-3m (No. 225) (±0.05 eV per atom)

Ho2OsZn: a 6.852 Å; volume per formula unit 80.4 Å³; T–Ho distance 2.97 Å; formation energy from the elements -1.23 eV per formula unit. Ho2IrZn: a 6.869 Å; volume per formula unit 81.0 Å³; T–Ho distance 2.97 Å; formation energy from the elements -2.55 eV per formula unit. Ho2AuZn: a 7.053 Å; volume per formula unit 87.7 Å³; T–Ho distance 3.05 Å; formation energy from the elements -2.41 eV per formula unit. Ho2HgZn: a 7.179 Å; volume per formula unit 92.5 Å³; T–Ho distance 3.11 Å; formation energy from the elements -2.03 eV per formula unit.

---

Isostructural Ho2MZn, M = Cu, Ag and Au, Fm-3m (No. 225) (±1.2 kcal/mol per atom)

compound	a (Å)	M–Ho distance (Å)	energy of formation (kcal/mol)
Ho2CuZn	6.952	3.01	-27
Ho2AgZn	7.109	3.08	-30
Ho2AuZn	7.053	3.05	-56

---

Ho4Zr3O12 polymorphs (±3 kcal/mol)

A) P-1, 247.7 Å³ per formula unit, relative energy 0.0 kcal/mol
   Ho: 7 O at 2.20–2.51 Å
   Zr: 6 to 7 O at 2.05–3.01 Å
   O: 1 to 3 Zr at 2.05–3.01 Å, 1 to 3 Ho at 2.20–2.51 Å

B) P-1, 245.8 Å³ per formula unit, relative energy 2.3 kcal/mol
   Ho: 7 O at 2.17–2.59 Å
   Zr: 6 to 7 O at 2.06–2.86 Å
   O: 1 to 3 Zr at 2.06–2.86 Å, 1 to 3 Ho at 2.17–2.59 Å

---

Ho2Zr2O7 polymorphs (±7 meV/atom)

1) P2_1, 142.5 Å³ per formula unit, relative energy 13 meV/atom; a = 7.770 Å, b = 5.466 Å, c = 13.569 Å, β = 98.5 °
   Ho: 7 to 8 O at 2.20–2.89 Å
   Zr: 6 O at 1.96–2.39 Å
   O: 1 to 2 Zr at 1.96–2.39 Å, 1 to 3 Ho at 2.20–2.89 Å
2) Fd-3m, 142.1 Å³ per formula unit, relative energy 0 meV/atom; a = 10.436 Å
   Ho: 8 O at 2.26–2.48 Å
   Zr: 6 O at 2.07 Å
   O: 0 to 2 Zr at 2.07 Å, 2 to 4 Ho at 2.26–2.48 Å
3) Pmma, 138.6 Å³ per formula unit, relative energy 110 meV/atom; a = 7.396 Å, b = 3.566 Å, c = 10.507 Å
   Ho: 6 O at 2.16–2.28 Å
   Zr: 8 O at 2.13–2.51 Å
   O: 0 to 3 Ho at 2.16–2.28 Å, 1 to 4 Zr at 2.13–2.51 Å